Crystal structures (computed, ±0.03 eV/atom)

### SrLaCl5
Space group P2_1/m (No. 11), 14 atoms in the conventional cell
Cell: a = 7.120 Å, b = 4.258 Å, c = 12.980 Å, β = 92.29 °
Sr ×2 at 0.4634 0.2500 0.1480; neighbours 7 Cl at 2.84–3.14 Å
La ×2 at 0.0435 0.7500 0.3397; neighbours 8 Cl at 2.88–2.95 Å
Cl ×2 at 0.0307 0.2500 0.1866; neighbours 2 La at 2.91 Å, 1 Sr at 3.14 Å
Cl ×2 at 0.1561 0.7500 0.5595; neighbours 3 La at 2.90–2.93 Å
Cl ×2 at 0.3025 0.7500 0.0302; neighbours 3 Sr at 2.84–2.91 Å
Cl ×2 at 0.3264 0.2500 0.3721; neighbours 2 La at 2.95 Å, 1 Sr at 3.10 Å
Cl ×2 at 0.3329 0.2500 0.7499; neighbours 2 Sr at 2.87 Å, 1 La at 2.88 Å
Volume 196.6 Å³ per formula unit, formation energy -2.732 eV/atom

### BaVSi2O7
Space group Cmcm (No. 63), 44 atoms in the conventional cell
Cell: a = 5.340 Å, b = 15.199 Å, c = 7.084 Å
Ba ×4 at 0.5000 0.2923 0.2500; neighbours 11 O at 2.74–3.17 Å
V ×4 at 0.0000 0.1061 0.2500; neighbours 5 O at 1.60–1.99 Å
Si ×8 at 0.0000 0.3958 0.0240; neighbours 4 O at 1.59–1.65 Å
O ×16 at 0.2497 0.3520 0.9381; neighbours 1 Si at 1.61 Å, 1 V at 1.99 Å, 2 Ba at 2.74–2.89 Å
O ×4 at 0.0000 0.5000 0.0000; neighbours 2 Si at 1.59 Å
O ×4 at 0.0000 0.0009 0.2500; neighbours 1 V at 1.60 Å, 1 Ba at 3.17 Å
O ×4 at 0.0000 0.3686 0.2500; neighbours 2 Si at 1.65 Å, 2 Ba at 2.91 Å
Volume 143.8 Å³ per formula unit, formation energy -3.142 eV/atom

### Cs2MoS3O
Space group Pnma (No. 62), 28 atoms in the conventional cell
Cell: a = 9.678 Å, b = 7.123 Å, c = 12.150 Å
Cs ×4 at 0.6691 0.2500 0.1295; neighbours 8 S at 3.48–3.94 Å, 2 O at 3.65 Å
Cs ×4 at 0.4549 0.2500 0.6886; neighbours 2 O at 3.14–3.25 Å, 7 S at 3.53–3.74 Å
Mo ×4 at 0.7451 0.2500 0.4525; neighbours 1 O at 1.74 Å, 3 S at 2.20 Å
S ×8 at 0.8461 0.4987 0.3822; neighbours 1 Mo at 2.20 Å, 5 Cs at 3.50–3.94 Å
S ×4 at 0.5260 0.2500 0.4029; neighbours 1 Mo at 2.20 Å, 5 Cs at 3.48–3.74 Å
O ×4 at 0.7579 0.2500 0.5951; neighbours 1 Mo at 1.74 Å, 4 Cs at 3.14–3.65 Å
Volume 209.4 Å³ per formula unit, formation energy -1.380 eV/atom

### RbFeCl3
Space group P6_3/mmc (No. 194), 10 atoms in the conventional cell
Cell: a = 6.985 Å, c = 5.916 Å
Rb ×2 at 0.6667 0.3333 0.2500; neighbours 12 Cl at 3.49–3.61 Å
Fe ×2 at 0.0000 0.0000 0.5000; neighbours 6 Cl at 2.46 Å
Cl ×6 at 0.3259 0.1629 0.7500; neighbours 2 Fe at 2.46 Å, 4 Rb at 3.49–3.61 Å
Volume 125.0 Å³ per formula unit, formation energy -1.679 eV/atom


Crystal structures (±1.2 kcal/mol per atom)

### PrHg3
Space group P6_3/mmc (No. 194), 8 atoms in the conventional cell
Cell: a = 6.670 Å, c = 4.930 Å
Pr ×2 at 0.3333 0.6667 0.7500; neighbours 12 Hg at 3.17–3.34 Å, 8 Pr at 4.57–4.93 Å
Hg ×6 at 0.1609 0.3218 0.2500; neighbours 6 Hg at 3.09–3.22 Å, 4 Pr at 3.17–3.34 Å
Volume 95.0 Å³ per formula unit, formation energy -52 kcal/mol

---

### Li2Ti2O5
Space group Pbcn (No. 60), 36 atoms in the conventional cell
Cell: a = 5.764 Å, b = 5.286 Å, c = 15.692 Å
Li ×8 at 0.0938 0.6822 0.0482; neighbours 4 O at 1.94–2.05 Å
Ti ×8 at 0.0885 0.1931 0.3578; neighbours 4 O at 1.74–1.85 Å
O ×4 at 0.0000 0.2742 0.2500; neighbours 2 Ti at 1.82 Å
O ×8 at 0.0935 0.3124 0.0631; neighbours 1 Ti at 1.74 Å, 3 Li at 1.94–2.05 Å
O ×8 at 0.1280 0.8486 0.3750; neighbours 2 Ti at 1.85 Å, 1 Li at 1.96 Å
Volume 119.5 Å³ per formula unit, formation energy -603 kcal/mol